Crystal structures (calculated, machine-learned potential, ±1.2 kcal/mol per atom)

### Ba5B3ClO9
Space group C222_1 (No. 20), 72 atoms in the conventional cell
Cell: a = 10.428 Å, b = 14.829 Å, c = 7.844 Å
Ba ×4; neighbours 7 O at 2.66–2.93 Å, 2 Cl at 3.24 Å
Ba ×8; neighbours 6 O at 2.57–3.11 Å, 2 Cl at 3.04–3.32 Å
Ba ×4; neighbours 8 O at 2.60–2.95 Å
Ba ×4; neighbours 10 O at 2.74–3.51 Å
B ×8; neighbours 3 O at 1.38–1.40 Å
B ×4; neighbours 3 O at 1.38 Å
Cl ×4; neighbours 6 Ba at 3.04–3.32 Å
O ×4; neighbours 1 B at 1.39 Å, 5 Ba at 2.66–2.87 Å
O ×8; neighbours 1 B at 1.40 Å, 4 Ba at 2.74–2.93 Å
O ×8; neighbours 1 B at 1.38 Å, 3 Ba at 2.60–2.74 Å
O ×8; neighbours 1 B at 1.38 Å, 5 Ba at 2.77–3.11 Å
O ×8; neighbours 1 B at 1.38 Å, 4 Ba at 2.57–3.51 Å
Volume 303.2 Å³ per formula unit, formation energy -1310 kcal/mol

### LiNiVO4
Space group Imma (No. 74), 28 atoms in the conventional cell
Cell: a = 5.731 Å, b = 5.864 Å, c = 8.106 Å
Li ×4; neighbours 6 O at 2.03–2.11 Å
V ×4; neighbours 4 O at 1.70–1.76 Å
Ni ×4; neighbours 6 O at 2.04–2.06 Å
O ×8; neighbours 1 V at 1.76 Å, 1 Li at 2.03 Å, 2 Ni at 2.04 Å
O ×8; neighbours 1 V at 1.70 Å, 1 Ni at 2.06 Å, 2 Li at 2.11 Å
Volume 68.1 Å³ per formula unit, formation energy -347 kcal/mol

### Zr4Mn
Space group Cc (No. 9), 20 atoms in the conventional cell
Cell: a = 8.565 Å, b = 10.549 Å, c = 5.923 Å, β = 127.68 °
Zr ×4; neighbours 2 Mn at 2.56 Å, 13 Zr at 2.95–4.13 Å
Zr ×4; neighbours 3 Mn at 2.84–3.47 Å, 14 Zr at 3.08–4.10 Å
Zr ×4; neighbours 2 Mn at 2.52–2.62 Å, 11 Zr at 2.95–4.10 Å
Zr ×4; neighbours 2 Mn at 2.52–2.86 Å, 12 Zr at 3.00–4.13 Å
Mn ×4; neighbours 9 Zr at 2.52–3.47 Å, 2 Mn at 3.19 Å
Volume 105.9 Å³ per formula unit, formation energy 18 kcal/mol

### SnN8S8Cl4
Space group Pca2_1 (No. 29), 84 atoms in the conventional cell
Cell: a = 12.259 Å, b = 11.365 Å, c = 11.898 Å
Sn ×4; neighbours 2 N at 2.17 Å, 4 Cl at 2.40–2.43 Å
S ×4; neighbours 2 N at 1.55–1.58 Å
S ×4; neighbours 2 N at 1.55–1.59 Å
S ×4; neighbours 2 N at 1.55–1.58 Å
S ×4; neighbours 2 N at 1.60–1.65 Å
S ×4; neighbours 2 N at 1.59–1.66 Å
S ×4; neighbours 2 N at 1.59–1.66 Å
S ×4; neighbours 2 N at 1.55–1.59 Å
S ×4; neighbours 2 N at 1.59–1.65 Å
N ×4; neighbours 2 S at 1.59 Å
N ×4; neighbours 2 S at 1.55–1.59 Å
N ×4; neighbours 2 S at 1.65 Å, 1 Sn at 2.17 Å
N ×4; neighbours 2 S at 1.65 Å, 1 Sn at 2.17 Å
N ×4; neighbours 2 S at 1.55–1.59 Å
N ×4; neighbours 2 S at 1.55–1.59 Å
N ×4; neighbours 2 S at 1.58 Å
N ×4; neighbours 2 S at 1.55–1.60 Å
Cl ×4; neighbours 1 Sn at 2.41 Å
Cl ×4; neighbours 1 Sn at 2.40 Å
Cl ×4; neighbours 1 Sn at 2.41 Å
Cl ×4; neighbours 1 Sn at 2.43 Å
Volume 414.4 Å³ per formula unit, formation energy 121 kcal/mol

### MgNd2S4
Space group Pca2_1 (No. 29), 56 atoms in the conventional cell
Cell: a = 12.871 Å, b = 7.720 Å, c = 12.820 Å
Nd ×4; neighbours 6 S at 2.73–2.81 Å
Nd ×4; neighbours 6 S at 2.72–2.81 Å
Nd ×4; neighbours 7 S at 2.77–3.05 Å
Nd ×4; neighbours 7 S at 2.77–3.07 Å
Mg ×4; neighbours 6 S at 2.52–2.79 Å
Mg ×4; neighbours 6 S at 2.51–2.73 Å
S ×4; neighbours 1 Mg at 2.69 Å, 4 Nd at 2.79–2.92 Å
S ×4; neighbours 1 Mg at 2.70 Å, 4 Nd at 2.80–2.97 Å
S ×4; neighbours 2 Mg at 2.52–2.72 Å, 3 Nd at 2.78–2.94 Å
S ×4; neighbours 2 Mg at 2.54–2.79 Å, 3 Nd at 2.81–2.98 Å
S ×4; neighbours 1 Mg at 2.51 Å, 3 Nd at 2.73–2.77 Å
S ×4; neighbours 1 Mg at 2.53 Å, 3 Nd at 2.75–2.81 Å
S ×4; neighbours 2 Mg at 2.73–2.74 Å, 3 Nd at 2.73–3.07 Å
S ×4; neighbours 3 Nd at 2.72–3.05 Å, 2 Mg at 2.73 Å
Volume 159.2 Å³ per formula unit, formation energy -349 kcal/mol

### GdCu4Al
Space group P-6m2 (No. 187), 6 atoms in the conventional cell
Cell: a = 5.168 Å, c = 4.031 Å
Gd ×1; neighbours 3 Al at 2.98 Å, 15 Cu at 2.98–3.28 Å, 2 Gd at 4.03 Å
Al ×1; neighbours 9 Cu at 2.51–2.98 Å, 3 Gd at 2.98 Å
Cu ×1; neighbours 6 Cu at 2.50 Å, 3 Gd at 2.98 Å, 3 Al at 2.98 Å
Cu ×3; neighbours 6 Cu at 2.50–2.60 Å, 2 Al at 2.51 Å, 4 Gd at 3.28 Å
Volume 93.2 Å³ per formula unit, formation energy -32 kcal/mol
Same arrangement of atoms: CePdPt4